## Crystal structures (computed, from a machine-learned potential, ±0.05 eV per atom)

### SrCuLaGaO5
Space group Cm (No. 8), 36 atoms in the conventional cell
Cell: a = 7.664 Å, b = 16.397 Å, c = 5.314 Å, β = 133.77 °
Sr ×4 at 0.7371 0.1402 0.4899; neighbours 9 O at 2.48–3.18 Å
La ×4 at 0.7709 0.3526 0.5242; neighbours 9 O at 2.42–3.35 Å
Ga ×2 at 0.3132 0.5000 0.1092; neighbours 4 O at 1.81–1.91 Å
Ga ×2 at 0.1786 0.0000 0.9674; neighbours 4 O at 1.82–1.93 Å
Cu ×4 at 0.7553 0.2497 0.0068; neighbours 5 O at 1.92–2.47 Å
O ×2 at 0.6279 0.5000 0.2755; neighbours 2 Ga at 1.91–1.93 Å, 2 La at 2.60 Å
O ×2 at 0.8705 0.0000 0.5145; neighbours 2 Ga at 1.87 Å, 2 Sr at 2.48 Å
O ×4 at 0.6835 0.0991 0.9102; neighbours 1 Ga at 1.81 Å, 2 La at 2.42–3.35 Å, 2 Sr at 2.62–2.89 Å
O ×4 at 0.7982 0.3993 0.0185; neighbours 1 Ga at 1.82 Å, 1 Cu at 2.47 Å, 2 Sr at 2.52–3.18 Å, 2 La at 2.60–2.94 Å
O ×4 at 0.5031 0.2553 0.5057; neighbours 2 Cu at 1.92 Å, 2 La at 2.55 Å, 2 Sr at 2.62–2.64 Å
O ×4 at 0.0067 0.2435 0.0094; neighbours 2 Cu at 1.92 Å, 2 La at 2.53–2.58 Å, 2 Sr at 2.62–2.65 Å
Volume 120.5 Å³ per formula unit, formation energy -23.41 eV per formula unit

### CuLa3GaSe7
Space group P6_3 (No. 173), 24 atoms in the conventional cell
Cell: a = 10.627 Å, c = 6.097 Å
La ×6 at 0.7728 0.6352 0.5836; neighbours 8 Se at 3.00–3.27 Å
Ga ×2 at 0.6667 0.3333 0.9969; neighbours 4 Se at 2.36–2.41 Å
Cu ×2 at 0.0000 0.0000 0.6009; neighbours 3 Se at 2.36 Å
Se ×6 at 0.0960 0.8419 0.5933; neighbours 1 Cu at 2.36 Å, 4 La at 3.01–3.27 Å
Se ×2 at 0.6667 0.3333 0.3834; neighbours 1 Ga at 2.36 Å, 3 La at 3.07 Å
Se ×6 at 0.9079 0.4836 0.8518; neighbours 1 Ga at 2.41 Å, 3 La at 3.00–3.15 Å
Volume 298.2 Å³ per formula unit, formation energy -19.52 eV per formula unit
Same arrangement of atoms: CuCe3SiSe7, CuCe3GeS7, CuY3SiS7, CuDy3SiSe7

### Li2Cu3Ga
Space group R-3m (No. 166), 18 atoms in the conventional cell
Cell: a = 4.971 Å, c = 11.893 Å
Li ×6 at 0.3333 0.6667 0.2907; neighbours 9 Cu at 2.87–2.89 Å, 3 Ga at 2.91 Å, 4 Li at 2.95–3.04 Å
Ga ×3 at 0.0000 0.0000 0.0000; neighbours 6 Cu at 2.45 Å, 6 Li at 2.91 Å
Cu ×9 at 0.8333 0.1667 0.1667; neighbours 2 Ga at 2.45 Å, 4 Cu at 2.49 Å, 6 Li at 2.87–2.89 Å
Volume 84.8 Å³ per formula unit, formation energy -0.85 eV per formula unit
Same arrangement of atoms: Tb2CoAl3, Er2CoAl3, Tb2Fe3Al, Er2Mn3Ga

### LiCu2Ga
Space group Fm-3m (No. 225), 16 atoms in the conventional cell
Cell: a = 5.845 Å
Li ×4 at 0.0000 0.0000 0.5000; neighbours 8 Cu at 2.53 Å, 6 Ga at 2.92 Å
Ga ×4 at 0.5000 0.0000 0.5000; neighbours 8 Cu at 2.53 Å, 6 Li at 2.92 Å
Cu ×8 at 0.7500 0.2500 0.7500; neighbours 4 Li at 2.53 Å, 4 Ga at 2.53 Å, 6 Cu at 2.92 Å
Volume 49.9 Å³ per formula unit, formation energy -0.85 eV per formula unit
Same arrangement of atoms: Er2PdPt, MgAu2Cd, HfTaMn2, Gd2IrAg

### LiCuGa2
Space group I-4m2 (No. 119), 8 atoms in the conventional cell
Cell: a = 3.870 Å, c = 7.512 Å
Li ×2 at 0.0000 0.5000 0.2500; neighbours 4 Cu at 2.70 Å, 8 Ga at 2.70–2.74 Å
Ga ×2 at 0.5000 0.0000 0.2500; neighbours 4 Cu at 2.70 Å, 4 Ga at 2.70 Å, 4 Li at 2.74 Å
Ga ×2 at 0.0000 0.0000 0.0000; neighbours 4 Li at 2.70 Å, 4 Ga at 2.70 Å, 4 Cu at 2.74 Å
Cu ×2 at 0.5000 0.5000 0.0000; neighbours 8 Ga at 2.70–2.74 Å, 4 Li at 2.70 Å
Volume 56.2 Å³ per formula unit, formation energy -0.67 eV per formula unit
Same arrangement of atoms: NiAu2Zn, Ag2CdIn, LiCuZn2, RuOs2Sn

### Li13Cu6Ga21
Space group Im-3 (No. 204), 160 atoms in the conventional cell
Cell: a = 13.497 Å
Li ×12 at 0.5000 0.0000 0.7955; neighbours 11 Ga at 2.73–3.03 Å, 2 Li at 2.88 Å, 2 Cu at 2.93 Å
Li ×16 at 0.3137 0.3137 0.6863; neighbours 9 Ga at 2.81–2.98 Å, 4 Li at 2.98–3.14 Å, 3 Cu at 3.08 Å
Li ×24 at 0.0000 0.8857 0.6937; neighbours 7 Ga at 2.83–2.98 Å, 2 Cu at 2.85 Å, 4 Li at 2.88–3.14 Å
Ga ×12 at 0.0000 0.5931 0.5000; neighbours 5 Ga at 2.51–2.82 Å, 2 Cu at 2.71 Å, 3 Li at 2.73–3.03 Å
Ga ×24 at 0.6595 0.5973 0.5000; neighbours 1 Cu at 2.39 Å, 5 Ga at 2.63–2.66 Å, 5 Li at 2.81–2.89 Å
Ga ×48 at 0.9051 0.6889 0.3407; neighbours 2 Cu at 2.46–2.56 Å, 4 Ga at 2.56–2.82 Å, 6 Li at 2.89–2.98 Å
Cu ×24 at 0.8177 0.6770 0.5000; neighbours 6 Ga at 2.39–2.71 Å, 5 Li at 2.85–3.08 Å
Volume 614.6 Å³ per formula unit, formation energy -11.87 eV per formula unit